Mixtures of solids and their lowest-energy products at 0 K (computed)

HoBr3 + ScBr3: no products of lower energy found
AsCl5 + 2 CCl3 = AsCl3 + 2 CCl4   -0.48 ± 0.1 eV
RbF + Cu: no products of lower energy found
Li2Se + Ho: no products of lower energy found
ZrTe2 + NiTe: no products of lower energy found
PtCl2 + NiCl2: no products of lower energy found
GeF4 + ReF7: no products of lower energy found
NiS + BeS: no products of lower energy found
SnI4 + MnI2: no products of lower energy found
Rh2O3 + 3 Rb2O = 2 Rh + 3 Rb2O2   -0.16 ± 0.3 eV

---

MoO3 + 2 Dy ⟶ Mo + Dy2O3   -11.59 ± 0.12 eV
AlCl3 + VCl5: no products of lower energy found
7 Rb2Se + 7 PtSe2 ⟶ 3 Rb2Se3 + 3 Rb2PtSe2 + 2 RbPt2Se3   -3.16 ± 1.2 eV
SnI4 + ThI4: no products of lower energy found

---

Cr2Te3 + CuTe -> Cr2CuTe4   −0.31 ± 0.2 eV
2 YbBr3 + Ga -> GaBr2 + 2 YbBr2   −0.54 ± 0.18 eV
HfI4 + Th -> Hf + ThI4   −1.80 ± 0.12 eV
BBr3 + HgBr2: no products of lower energy found
Cr2O3 + Ru: no products of lower energy found
Hg2Cl2 + 2 MoCl4 -> 2 HgCl2 + 2 MoCl3   −1.06 ± 0.1 eV
SrTe + Ce: no products of lower energy found
TaCl5 + OsCl4: no products of lower energy found
24 CoS + 16 In -> Co9S8 + 6 InS + 5 Co3In2S2   −11.26 ± 1.4 eV
TbCl3 + Ni: no products of lower energy found

---

Sc2Se3 + 2 Pr = Sc + 2 PrSe + ScSe
Formation energies (eV): Sc2Se3 -9.849; Pr 0.000; Sc 0.000; PrSe -4.317; ScSe -3.586.
ΔE = 1×(0.000) + 2×(-4.317) + 1×(-3.586) − 1×(-9.849) − 2×(0.000) ≈ -2.37 ± 0.3 eV

Cs2Te + Ga: no products of lower energy found

---

ThCl4 + AsCl5: no products of lower energy found
3 TcI4 + 4 Er → 3 Tc + 4 ErI3   -514 ± 9 kcal/mol
LiI + SnI4: no products of lower energy found

---

GeBr2 + PBr5 = GeBr4 + PBr3   -145 ± 6 kJ/mol
3 HgCl2 + 2 Ac = 3 Hg + 2 AcCl3   -1528 ± 20 kJ/mol
TiI4 + EuI2: no products of lower energy found
Rh2S3 + 2 Pm = 2 Rh + Pm2S3   -858 ± 20 kJ/mol
3 IrO2 + 4 Lu = 3 Ir + 2 Lu2O3   -3086 ± 20 kJ/mol
PCl5 + LiCl: no products of lower energy found